Relaxed crystal structures (computed, machine-learned potential, ±0.05 eV per atom)

Eu2CdHg
Space group Fm-3m (No. 225), 16 atoms in the conventional cell
Cell: a = 7.797 Å
Eu ×8; neighbours 4 Hg at 3.38 Å, 4 Cd at 3.38 Å, 6 Eu at 3.90 Å
Cd ×4; neighbours 8 Eu at 3.38 Å
Hg ×4; neighbours 8 Eu at 3.38 Å
Volume 118.5 Å³ per formula unit, formation energy -1.95 eV per formula unit

EuCd2In
Space group Fm-3m (No. 225), 16 atoms in the conventional cell
Cell: a = 7.315 Å
Eu ×4; neighbours 8 Cd at 3.17 Å, 6 In at 3.66 Å
Cd ×8; neighbours 4 Eu at 3.17 Å, 4 In at 3.17 Å
In ×4; neighbours 8 Cd at 3.17 Å, 6 Eu at 3.66 Å
Volume 97.8 Å³ per formula unit, formation energy -1.35 eV per formula unit

LiEu2Cd
Space group Fm-3m (No. 225), 16 atoms in the conventional cell
Cell: a = 8.000 Å
Li ×4; neighbours 8 Eu at 3.46 Å
Eu ×8; neighbours 4 Li at 3.46 Å, 4 Cd at 3.46 Å, 6 Eu at 4.00 Å
Cd ×4; neighbours 8 Eu at 3.46 Å
Volume 128.0 Å³ per formula unit, formation energy -0.62 eV per formula unit

EuCd2P2
Space group P-3m1 (No. 164), 5 atoms in the conventional cell
Cell: a = 4.311 Å, c = 7.132 Å
Eu ×1; neighbours 6 P at 3.06 Å, 6 Cd at 3.60 Å, 6 Eu at 4.31 Å
Cd ×2; neighbours 4 P at 2.62–2.76 Å, 3 Cd at 3.15 Å, 3 Eu at 3.60 Å
P ×2; neighbours 4 Cd at 2.62–2.76 Å, 3 Eu at 3.06 Å
Volume 114.8 Å³ per formula unit, formation energy -3.59 eV per formula unit

Eu2CdPb
Space group Fm-3m (No. 225), 16 atoms in the conventional cell
Cell: a = 7.913 Å
Eu ×8; neighbours 4 Pb at 3.43 Å, 4 Cd at 3.43 Å, 6 Eu at 3.96 Å
Cd ×4; neighbours 8 Eu at 3.43 Å
Pb ×4; neighbours 8 Eu at 3.43 Å
Volume 123.9 Å³ per formula unit, formation energy -2.42 eV per formula unit

EuPdCd
Space group Pnma (No. 62), 12 atoms in the conventional cell
Cell: a = 7.413 Å, b = 4.374 Å, c = 8.610 Å
Eu ×4; neighbours 5 Pd at 3.13–3.15 Å, 6 Cd at 3.37–3.59 Å, 6 Eu at 3.83–4.37 Å
Cd ×4; neighbours 4 Pd at 2.82–2.84 Å, 2 Cd at 3.20 Å, 6 Eu at 3.37–3.59 Å
Pd ×4; neighbours 4 Cd at 2.82–2.84 Å, 5 Eu at 3.13–3.15 Å
Volume 69.8 Å³ per formula unit, formation energy -1.87 eV per formula unit